Relaxed crystal structures (calculated, machine-learned potential, ±5 kJ/mol per atom)

K6Na2MnW6H24O36
Space group R-3m (No. 166), 225 atoms in the conventional cell
Cell: a = 13.016 Å, c = 18.120 Å
K ×18; neighbours 9 O at 2.80–3.52 Å
Na ×6; neighbours 6 O at 2.34 Å
Mn ×3; neighbours 6 O at 1.93 Å
H ×18; neighbours 1 O at 0.98 Å
H ×36; neighbours 1 O at 0.97 Å
H ×18; neighbours 1 O at 0.97 Å
W ×18; neighbours 6 O at 1.76–2.14 Å
O ×18; neighbours 1 Mn at 1.93 Å, 2 W at 2.14 Å, 1 K at 2.91 Å
O ×36; neighbours 1 W at 1.76 Å, 2 K at 2.80–2.90 Å
O ×18; neighbours 2 W at 1.95 Å
O ×18; neighbours 2 H at 0.97 Å, 1 Na at 2.35 Å, 2 K at 2.82 Å
O ×18; neighbours 2 H at 0.97 Å, 1 Na at 2.34 Å, 2 K at 2.83–3.52 Å
Volume 886.2 Å³ per formula unit, formation energy -12576 kJ/mol

Li4Co3Cu2Sb3O16
Space group Cm (No. 8), 56 atoms in the conventional cell
Cell: a = 10.363 Å, b = 5.849 Å, c = 9.599 Å, β = 91.21 °
Li ×2; neighbours 4 O at 1.94–2.13 Å
Li ×2; neighbours 4 O at 1.77–2.18 Å
Li ×2; neighbours 4 O at 1.76–1.92 Å
Li ×2; neighbours 4 O at 1.94–2.06 Å
Co ×2; neighbours 6 O at 2.05–2.09 Å
Co ×4; neighbours 6 O at 1.85–1.97 Å
Cu ×2; neighbours 6 O at 2.03–2.44 Å
Cu ×2; neighbours 5 O at 1.97–2.34 Å
Sb ×4; neighbours 6 O at 1.95–2.00 Å
Sb ×2; neighbours 6 O at 2.00 Å
O ×4; neighbours 1 Li at 1.92 Å, 1 Co at 1.96 Å, 1 Sb at 2.00 Å, 1 Cu at 2.03 Å
O ×2; neighbours 1 Li at 1.94 Å, 2 Sb at 1.98 Å, 1 Cu at 2.44 Å
O ×2; neighbours 2 Sb at 2.00 Å, 1 Co at 2.09 Å, 1 Li at 2.13 Å
O ×2; neighbours 1 Li at 1.76 Å, 2 Sb at 1.98 Å, 1 Co at 2.05 Å
O ×2; neighbours 1 Li at 1.77 Å, 2 Co at 1.94 Å, 1 Sb at 2.00 Å
O ×4; neighbours 1 Li at 1.95 Å, 1 Sb at 1.95 Å, 1 Cu at 2.07 Å, 1 Co at 2.08 Å
O ×2; neighbours 2 Sb at 1.98 Å, 1 Li at 2.18 Å
O ×2; neighbours 1 Li at 1.84 Å, 2 Co at 1.90 Å, 1 Cu at 2.28 Å
O ×4; neighbours 1 Co at 1.97 Å, 1 Li at 1.98 Å, 1 Sb at 2.00 Å, 1 Cu at 2.05 Å
O ×2; neighbours 2 Co at 1.96 Å, 1 Sb at 2.00 Å, 1 Li at 2.06 Å
O ×4; neighbours 1 Li at 1.88 Å, 1 Sb at 1.96 Å, 1 Cu at 1.97 Å, 1 Co at 2.08 Å
O ×2; neighbours 2 Co at 1.85 Å, 1 Li at 1.94 Å, 1 Cu at 2.34 Å
Volume 290.8 Å³ per formula unit, formation energy -4180 kJ/mol

ZnCo2S4
Space group Fd-3m (No. 227), 56 atoms in the conventional cell
Cell: a = 9.580 Å
Zn ×8; neighbours 4 S at 2.32 Å
Co ×16; neighbours 6 S at 2.26 Å
S ×32; neighbours 3 Co at 2.26 Å, 1 Zn at 2.32 Å
Volume 109.9 Å³ per formula unit, formation energy -443 kJ/mol
Same arrangement of atoms: MgDy2S4, LiCo2O4, ZnIr2O4, HgIn2S4

LaH18C3S3O18F9
Space group P6_3/m (No. 176), 104 atoms in the conventional cell
Cell: a = 13.949 Å, c = 7.263 Å
La ×2; neighbours 9 O at 2.52–2.59 Å
H ×12; neighbours 1 O at 0.97 Å
H ×12; neighbours 1 O at 0.97 Å
H ×12; neighbours 1 O at 0.97 Å
C ×6; neighbours 3 F at 1.32 Å, 1 S at 1.83 Å
S ×6; neighbours 3 O at 1.45 Å, 1 C at 1.83 Å
O ×6; neighbours 2 H at 0.97 Å, 1 La at 2.59 Å
O ×12; neighbours 2 H at 0.97 Å, 1 La at 2.52 Å
O ×6; neighbours 1 S at 1.45 Å
O ×12; neighbours 1 S at 1.45 Å
F ×6; neighbours 1 C at 1.33 Å
F ×12; neighbours 1 C at 1.32 Å
Volume 611.9 Å³ per formula unit, formation energy -7436 kJ/mol
Same arrangement of atoms: GdH18C3S3O18F9, HoH18C3S3O18F9, LuH18C3S3O18F9, YH18C3S3O18F9

K3Tc
Space group Fm-3m (No. 225), 16 atoms in the conventional cell
Cell: a = 8.946 Å
K ×8; neighbours 4 Tc at 3.87 Å, 10 K at 3.87–4.47 Å
K ×4; neighbours 8 K at 3.87 Å
Tc ×4; neighbours 8 K at 3.87 Å
Volume 179.0 Å³ per formula unit, formation energy 478 kJ/mol
Same arrangement of atoms: Yb3Al, K3Yb

Cr3O
Space group P-1 (No. 2), 8 atoms in the conventional cell
Cell: a = 4.458 Å, b = 4.813 Å, c = 4.967 Å, α = 66.66 °, β = 71.34 °, γ = 62.89 °
Cr ×2; neighbours 2 O at 1.95–2.24 Å, 3 Cr at 2.23–2.50 Å
Cr ×2; neighbours 2 O at 1.96–2.09 Å, 3 Cr at 2.34–2.55 Å
Cr ×2; neighbours 2 O at 2.02 Å, 3 Cr at 2.48–2.55 Å
O ×2; neighbours 6 Cr at 1.95–2.24 Å
Volume 42.9 Å³ per formula unit, formation energy -229 kJ/mol

* * *

Crystal structures of Mg14LaW (±10 kJ/mol)

a) P-6m2, 365.6 Å³ per formula unit, energy above the lowest 34.3 kJ/mol; a = 6.440 Å, c = 10.177 Å
   La: 12 Mg at 3.22–3.29 Å
   Mg: 10 to 12 Mg at 3.02–3.40 Å, 0 to 2 La at 3.22–3.29 Å, 0 to 2 W at 2.95–3.22 Å
   W: 12 Mg at 2.95–3.22 Å
b) Amm2, 364.5 Å³ per formula unit, energy above the lowest 0.0 kJ/mol; a = 10.362 Å, b = 6.143 Å, c = 11.453 Å
   La: 2 W at 3.08 Å, 14 Mg at 3.22–4.16 Å
   Mg: 8 to 12 Mg at 2.98–3.42 Å, 0 to 2 W at 2.96–3.47 Å, 0 to 2 La at 3.22–4.16 Å
   W: 10 Mg at 2.96–3.47 Å, 2 La at 3.08 Å